PdC4N8S4I2 polymorphs (computed, ±3 kcal/mol)

1) C2/c, 350.9 Å³ per formula unit, energy above the lowest 122.3 kcal/mol
   Pd: 2 N at 2.10 Å, 4 S at 2.33–2.38 Å
   C: 2 N at 1.31–1.37 Å, 1 S at 1.61–1.79 Å
   S: 1 C at 1.61–1.79 Å, 1 Pd at 2.33–2.38 Å
   I: 2 N at 2.05–2.34 Å, 1 I at 3.09 Å
   N: 0 to 1 N at 1.31 Å, 1 C at 1.31–1.37 Å, 0 to 1 Pd at 2.10 Å, 0 to 1 I at 2.05–2.34 Å
2) C2/c, 365.1 Å³ per formula unit, energy above the lowest 0.0 kcal/mol
   Pd: 2 N at 1.98 Å, 2 S at 2.32 Å
   C: 2 N at 1.18–1.37 Å, 0 to 1 S at 1.77 Å
   S: 1 N at 1.57–1.66 Å, 0 to 1 C at 1.77 Å, 0 to 1 Pd at 2.32 Å
   I: 1 N at 2.04 Å
   N: 1 C at 1.18–1.37 Å, 0 to 1 S at 1.57–1.66 Å, 0 to 1 Pd at 1.98 Å, 0 to 1 I at 2.04 Å

---

Rb2PdI6 polymorphs (±6 kJ/mol)

a) Pnma, 342.6 Å³ per formula unit, relative energy 0.4 kJ/mol; a = 7.777 Å, b = 12.166 Å, c = 14.484 Å
   Rb (0.790, 0.514, 0.361): 11 I at 3.61–4.40 Å
   Pd (0.763, 0.750, 0.101): 6 I at 2.60–3.30 Å
   I (0.958, 0.750, 0.909): 1 I at 2.80 Å, 1 Pd at 3.17 Å, 2 Rb at 3.81 Å
   I (0.987, 0.750, 0.716): 2 I at 2.80–3.22 Å, 4 Rb at 3.82–4.40 Å
   I (0.970, 0.750, 0.494): 1 Pd at 2.66 Å, 1 I at 3.22 Å, 4 Rb at 3.73–4.27 Å
   I (0.532, 0.750, 0.292): 2 Pd at 2.60–3.30 Å, 4 Rb at 3.64–4.08 Å
   I (0.769, 0.533, 0.105): 1 Pd at 2.64 Å, 4 Rb at 3.61–4.09 Å
b) Fm-3m, 339.0 Å³ per formula unit, relative energy 0.0 kJ/mol; a = 11.068 Å
   Rb (0.250, 0.250, 0.750): 12 I at 3.91 Å
   Pd (0.000, 0.000, 0.000): 6 I at 2.67 Å
   I (0.759, 0.000, 0.000): 1 Pd at 2.67 Å, 4 Rb at 3.91 Å

---

Lowest-energy products of mixtures of solids, 0 K

PdI2 + InI3: no products of lower energy found

Gd2Se3 + Sn: no products of lower energy found

Eu2O3 + Re: no products of lower energy found

EuCl2 + Er: no products of lower energy found

---

PdI2 + InI3: no products of lower energy found

PdCl2 + ZrCl4: no products of lower energy found

Ac2O3 + Np: no products of lower energy found

BBr3 + Ce = B + CeBr3
Formation energies (kcal/mol): BBr3 −56; Ce 0; B 0; CeBr3 −207.
ΔE = 1×(0) + 1×(−207) − 1×(−56) − 1×(0) = −151 ± 2 kcal/mol

CdS + Ga = Cd + GaS
Formation energies (kcal/mol): CdS −37; Ga 0; Cd 0; GaS −37.
ΔE = 1×(0) + 1×(−37) − 1×(−37) − 1×(0) = 0 ± 2 kcal/mol

In2O3 + 2 Y = 2 In + Y2O3
Formation energies (kcal/mol): In2O3 −222; Y 0; In 0; Y2O3 −460.
ΔE = 2×(0) + 1×(−460) − 1×(−222) − 2×(0) = −238 ± 3 kcal/mol

LaI3 + Cd: no products of lower energy found

CuTe + Be = Cu + BeTe
Formation energies (kcal/mol): CuTe −6; Be 0; Cu 0; BeTe −26.
ΔE = 1×(0) + 1×(−26) − 1×(−6) − 1×(0) = −20 ± 3 kcal/mol

CeF3 + CuF2: no products of lower energy found

CeO2 + ReO2: no products of lower energy found